CsCl with chlorides of the 3d metals (calculated, ±4 kJ/mol)

element: Mn, Fe, Co, Ni, Cu
reaction: MnCl2 + CsCl ⟶ CsMnCl3, FeCl2 + CsCl ⟶ CsFeCl3, CoCl2 + CsCl ⟶ CsCoCl3, NiCl2 + CsCl ⟶ CsNiCl3, CuCl2 + CsCl ⟶ CsCuCl3
energy per formula unit of product (kJ/mol): −43, −46, −42, −39, −31

Lowest-energy products of mixtures of solids, 0 K

RuCl3 + AlCl3: no products of lower energy found

SbCl3 + ReCl4: no products of lower energy found

YCl3 with chlorides of the alkali metals (±0.07 eV)

Na: reaction 3 NaCl + YCl3 = Na3YCl6; energy per formula unit of product -0.09 eV; change in volume -2.1 %. K: reaction 3 KCl + YCl3 = K3YCl6; energy per formula unit of product -0.58 eV; change in volume -3.8 %. Rb: reaction 3 RbCl + YCl3 = Rb3YCl6; energy per formula unit of product -0.82 eV; change in volume -5.6 %. Cs: reaction 3 CsCl + YCl3 = Cs3YCl6; energy per formula unit of product -0.21 eV; change in volume 20.7 %.

DyCl3 with chlorides of the alkali metals

Na: reaction 3 NaCl + DyCl3 = Na3DyCl6; energy per formula unit of product -0.01 eV; change in volume 9.5 %. K: reaction 3 KCl + DyCl3 = K3DyCl6; energy per formula unit of product -0.51 eV; change in volume 5.5 %. Rb: reaction 3 RbCl + DyCl3 = Rb3DyCl6; energy per formula unit of product -0.74 eV; change in volume 2.9 %. Cs: reaction 3 CsCl + DyCl3 = Cs3DyCl6; energy per formula unit of product -0.11 eV; change in volume 31.6 %.

NaCl with chlorides of the lanthanides (±0.19 eV)

- La: reaction 5 LaCl3 + 3 NaCl ⟶ Na3La5Cl18, energy per formula unit of product 0.26 eV, change in volume -2.3 %
- Ce: reaction 5 CeCl3 + 3 NaCl ⟶ Na3Ce5Cl18, energy per formula unit of product 0.21 eV, change in volume -2.0 %
- Pr: reaction 5 PrCl3 + 3 NaCl ⟶ Na3Pr5Cl18, energy per formula unit of product 0.22 eV, change in volume -2.0 %
- Nd: reaction 5 NdCl3 + 3 NaCl ⟶ Na3Nd5Cl18, energy per formula unit of product 0.22 eV, change in volume -2.0 %

KCl with chlorides of the lanthanides (±7 kJ/mol)

| element | reaction | energy per formula unit of product (kJ/mol) |
| --- | --- | --- |
| Pr | PrCl3 + 3 KCl → K3PrCl6 | 4 |
| Gd | GdCl3 + 3 KCl → K3GdCl6 | −28 |
| Dy | DyCl3 + 3 KCl → K3DyCl6 | −49 |
| Ho | HoCl3 + 3 KCl → K3HoCl6 | −97 |
| Er | ErCl3 + 3 KCl → K3ErCl6 | −98 |
| Tm | TmCl3 + 3 KCl → K3TmCl6 | −60 |
| Lu | LuCl3 + 3 KCl → K3LuCl6 | −12 |